# Crystal structures of LiCr2S3O12 (calculated, ±12 kJ/mol)

A) P-1, 218.5 Å³ per formula unit, relative energy 13.3 kJ/mol
   Li: 4 to 6 O at 2.11–2.26 Å
   Cr: 6 O at 1.94–2.44 Å
   S: 4 O at 1.44–1.50 Å
   O: 1 S at 1.44–1.50 Å, 1 Cr at 1.94–2.44 Å, 0 to 1 Li at 2.11–2.26 Å

B) P2_1/c, 215.3 Å³ per formula unit, relative energy 0.0 kJ/mol
   Li: 4 O at 1.90–1.96 Å
   Cr: 6 O at 1.95–2.42 Å
   S: 4 O at 1.44–1.49 Å
   O: 1 S at 1.44–1.49 Å, 1 Cr at 1.95–2.42 Å, 0 to 1 Li at 1.90–1.96 Å

# Mixtures of solids and their lowest-energy products at 0 K

Cr2S3 + SiS2: no products of lower energy found

4 AsCl3 + 3 Th → 4 As + 3 ThCl4
Formation energies (kJ/mol): AsCl3 -325.9; Th 0.0; As 0.0; ThCl4 -1201.4.
ΔE = 4×(0.0) + 3×(-1201.4) − 4×(-325.9) − 3×(0.0) ≈ -2301 ± 40 kJ/mol

BF3 + Sc → B + ScF3
Formation energies (kJ/mol): BF3 -1169; Sc 0; B 0; ScF3 -1653.
ΔE = 1×(0) + 1×(-1653) − 1×(-1169) − 1×(0) = -484 ± 10 kJ/mol

NiF2 + CdF2: no products of lower energy found

Nd2O3 + La2O3: no products of lower energy found

8 SmI3 + 3 Nb → Nb3I8 + 8 SmI2
Formation energies (kJ/mol): SmI3 -586.5; Nb 0.0; Nb3I8 -685.6; SmI2 -533.7.
ΔE = 1×(-685.6) + 8×(-533.7) − 8×(-586.5) − 3×(0.0) ≈ -263 ± 70 kJ/mol